Crystal structures (calculated, machine-learned potential, ±0.07 eV/atom)

### ThPaTc2
Space group Fm-3m (No. 225), 16 atoms in the conventional cell
Cell: a = 6.981 Å
Th ×4 at 0.5000 0.5000 0.0000
Pa ×4 at 0.5000 0.5000 0.5000
Tc ×8 at 0.2500 0.2500 0.7500
Volume 85.1 Å³ per formula unit, formation energy -0.073 eV/atom

---

### PaTiTc2
Space group Fm-3m (No. 225), 16 atoms in the conventional cell
Cell: a = 6.529 Å
Pa ×4 at 0.0000 0.0000 0.0000
Ti ×4 at 0.0000 0.0000 0.5000
Tc ×8 at 0.7500 0.7500 0.2500
Volume 69.6 Å³ per formula unit, formation energy -0.348 eV/atom

---

### TmPaTc2
Space group Fm-3m (No. 225), 16 atoms in the conventional cell
Cell: a = 6.761 Å
Tm ×4 at 0.0000 0.0000 0.0000
Pa ×4 at 0.0000 0.5000 0.0000
Tc ×8 at 0.7500 0.2500 0.2500
Volume 77.2 Å³ per formula unit, formation energy -0.216 eV/atom

---

### PaTc2Zn
Space group Fm-3m (No. 225), 16 atoms in the conventional cell
Cell: a = 6.441 Å
Pa ×4 at 0.0000 0.5000 0.0000
Zn ×4 at 0.0000 0.0000 0.0000
Tc ×8 at 0.7500 0.2500 0.2500
Volume 66.8 Å³ per formula unit, formation energy -0.114 eV/atom